Crystal structures (computed, ±0.7 kcal/mol per atom)

Ba2CaTeO6
Space group Fm-3m (No. 225), 40 atoms in the conventional cell
Cell: a = 8.359 Å
Ba ×8; neighbours 12 O at 2.96 Å
Ca ×4; neighbours 6 O at 2.26 Å
Te ×4; neighbours 6 O at 1.92 Å
O ×24; neighbours 1 Te at 1.92 Å, 1 Ca at 2.26 Å, 4 Ba at 2.96 Å
Volume 146.0 Å³ per formula unit, formation energy -630 kcal/mol

Ba3CaTi3O8
Space group P1 (No. 1), 15 atoms in the conventional cell
Cell: a = 5.760 Å, b = 5.771 Å, c = 8.305 Å, α = 70.75 °, β = 87.46 °, γ = 60.43 °
Ba ×1; neighbours 8 O at 2.63–3.19 Å
Ba ×1; neighbours 8 O at 2.66–3.01 Å
Ba ×1; neighbours 10 O at 2.58–3.32 Å
Ca ×1; neighbours 6 O at 2.21–2.41 Å
Ti ×1; neighbours 5 O at 1.99–2.22 Å
Ti ×1; neighbours 5 O at 1.85–2.07 Å
Ti ×1; neighbours 5 O at 1.85–2.08 Å
O ×1; neighbours 1 Ti at 1.85 Å, 1 Ca at 2.21 Å, 3 Ba at 2.58–3.11 Å
O ×1; neighbours 2 Ti at 1.99–2.07 Å, 4 Ba at 2.66–3.02 Å
O ×1; neighbours 2 Ti at 1.96–2.07 Å, 1 Ca at 2.26 Å, 3 Ba at 2.74–3.32 Å
O ×1; neighbours 2 Ti at 2.05–2.07 Å, 4 Ba at 2.63–2.90 Å
O ×1; neighbours 2 Ti at 1.85–2.22 Å, 1 Ca at 2.41 Å, 3 Ba at 2.93–3.10 Å
O ×1; neighbours 2 Ti at 1.98–2.08 Å, 1 Ca at 2.24 Å, 3 Ba at 2.88–3.30 Å
O ×1; neighbours 2 Ti at 1.99–2.08 Å, 1 Ca at 2.35 Å, 3 Ba at 2.85–2.93 Å
O ×1; neighbours 2 Ti at 2.03–2.09 Å, 1 Ca at 2.34 Å, 3 Ba at 2.79–3.01 Å
Volume 224.3 Å³ per formula unit, formation energy -1031 kcal/mol

Ba3CaTi3O8
Space group P1 (No. 1), 15 atoms in the conventional cell
Cell: a = 5.805 Å, b = 5.815 Å, c = 8.593 Å, α = 76.13 °, β = 75.89 °, γ = 60.37 °
Ba ×1; neighbours 11 O at 2.68–3.47 Å
Ba ×1; neighbours 9 O at 2.52–3.04 Å
Ba ×1; neighbours 7 O at 2.68–3.03 Å
Ca ×1; neighbours 5 O at 2.25–2.43 Å
Ti ×1; neighbours 3 O at 1.81–1.83 Å
Ti ×1; neighbours 5 O at 1.87–2.31 Å
Ti ×1; neighbours 6 O at 1.88–2.25 Å
O ×1; neighbours 2 Ti at 2.04–2.14 Å, 4 Ba at 2.68–3.00 Å
O ×1; neighbours 1 Ti at 1.89 Å, 1 Ca at 2.25 Å, 3 Ba at 2.68–3.03 Å
O ×1; neighbours 2 Ti at 1.88–2.31 Å, 4 Ba at 2.65–2.98 Å
O ×1; neighbours 1 Ti at 1.87 Å, 1 Ca at 2.25 Å, 3 Ba at 2.68–2.98 Å
O ×1; neighbours 2 Ti at 1.83–2.25 Å, 1 Ca at 2.37 Å, 3 Ba at 2.98–3.47 Å
O ×1; neighbours 2 Ti at 2.01–2.04 Å, 4 Ba at 2.52–3.02 Å
O ×1; neighbours 2 Ti at 1.83–2.19 Å, 1 Ca at 2.39 Å, 3 Ba at 2.90–3.40 Å
O ×1; neighbours 2 Ti at 1.81–2.16 Å, 1 Ca at 2.43 Å, 3 Ba at 2.90–2.98 Å
Volume 242.0 Å³ per formula unit, formation energy -1022 kcal/mol

Tl2Ba2Ca2Ti3O10
Space group Cm (No. 8), 38 atoms in the conventional cell
Cell: a = 43.120 Å, b = 3.809 Å, c = 3.809 Å, β = 94.97 °
Ba ×2; neighbours 7 O at 2.52–3.64 Å
Ba ×2; neighbours 8 O at 2.51–3.64 Å
Ca ×2; neighbours 8 O at 2.33–2.88 Å
Ca ×2; neighbours 8 O at 2.33–2.88 Å
Ti ×2; neighbours 5 O at 1.74–1.97 Å
Ti ×2; neighbours 5 O at 1.74–1.97 Å
Ti ×2; neighbours 4 O at 1.92 Å
Tl ×2; neighbours 2 O at 2.40 Å
Tl ×2; neighbours 2 O at 2.40 Å
O ×2; neighbours 2 Ti at 1.97 Å, 2 Ca at 2.33 Å
O ×2; neighbours 1 Ti at 1.74 Å, 4 Ba at 2.85 Å
O ×2; neighbours 2 Ti at 1.95 Å, 2 Ca at 2.37 Å, 2 Ba at 3.64 Å
O ×2; neighbours 2 Tl at 2.40 Å, 2 Ba at 2.51 Å
O ×2; neighbours 2 Ti at 1.92 Å, 4 Ca at 2.52–2.88 Å
O ×2; neighbours 2 Ti at 1.97 Å, 2 Ca at 2.33 Å
O ×2; neighbours 1 Ti at 1.74 Å, 4 Ba at 2.85 Å
O ×2; neighbours 2 Ti at 1.95 Å, 2 Ca at 2.37 Å, 1 Ba at 3.64 Å
O ×2; neighbours 2 Tl at 2.40 Å, 2 Ba at 2.52 Å
O ×2; neighbours 2 Ti at 1.92 Å, 4 Ca at 2.52–2.88 Å
Volume 311.7 Å³ per formula unit, formation energy -1199 kcal/mol